## Crystal structure (computed, from a machine-learned potential, ±0.03 eV/atom)

### MgCuNdW2O8
Space group P1 (No. 1), 13 atoms in the conventional cell
Cell: a = 5.307 Å, b = 5.838 Å, c = 6.131 Å, α = 108.56 °, β = 90.67 °, γ = 116.36 °
Nd ×1 at 0.4881 0.0903 0.6670; neighbours 6 O at 2.28–2.48 Å
Mg ×1 at 0.9359 0.0175 0.9738; neighbours 6 O at 2.07–2.25 Å
Cu ×1 at 0.1422 0.3415 0.5145; neighbours 3 O at 1.89–2.14 Å
W ×1 at 0.7103 0.5764 0.3348; neighbours 6 O at 1.81–2.17 Å
W ×1 at 0.2187 0.6134 0.0473; neighbours 6 O at 1.81–2.14 Å
O ×1 at 0.6889 0.8093 0.6336; neighbours 1 W at 1.94 Å, 1 Mg at 2.11 Å, 1 Nd at 2.28 Å
O ×1 at 0.7458 0.3429 0.4525; neighbours 1 W at 1.81 Å, 1 Cu at 2.14 Å, 1 Nd at 2.29 Å
O ×1 at 0.6484 0.7770 0.1369; neighbours 2 W at 2.03–2.05 Å, 1 Mg at 2.08 Å
O ×1 at 0.8111 0.3492 0.0251; neighbours 2 W at 1.99–2.17 Å, 1 Mg at 2.25 Å, 1 Nd at 2.35 Å
O ×1 at 0.2050 0.8427 0.9132; neighbours 1 W at 1.81 Å, 1 Mg at 2.07 Å, 1 Nd at 2.48 Å
O ×1 at 0.2088 0.2990 0.7998; neighbours 1 Cu at 1.89 Å, 1 W at 1.95 Å, 1 Mg at 2.23 Å, 1 Nd at 2.31 Å
O ×1 at 0.1237 0.8032 0.3464; neighbours 2 W at 1.98–2.02 Å, 1 Nd at 2.31 Å
O ×1 at 0.2757 0.3842 0.2363; neighbours 1 Cu at 1.90 Å, 2 W at 2.05–2.14 Å, 1 Mg at 2.18 Å
Volume 158.7 Å³ per formula unit, formation energy -2.335 eV/atom

* * *

## Crystal structures (±1.2 kcal/mol per atom)

Li4Co2MnO7
Space group Cm (No. 8), 56 atoms in the conventional cell
Cell: a = 28.897 Å, b = 2.819 Å, c = 5.754 Å, β = 96.59 °
Li ×2 at 0.0714 0.5000 0.7921; neighbours 6 O at 1.97–2.18 Å
Li ×2 at 0.2204 0.5000 0.3474; neighbours 6 O at 2.01–2.40 Å
Li ×2 at 0.3542 0.5000 0.9396; neighbours 6 O at 1.99–2.20 Å
Li ×2 at 0.1455 0.0000 0.0710; neighbours 6 O at 1.93–2.14 Å
Li ×2 at 0.2909 0.0000 0.6435; neighbours 6 O at 1.99–2.45 Å
Li ×2 at 0.4238 0.0000 0.2083; neighbours 6 O at 1.90–2.29 Å
Li ×2 at 0.4976 0.5000 0.4977; neighbours 6 O at 2.08–2.17 Å
Li ×2 at 0.2886 0.0000 0.1502; neighbours 6 O at 1.99–2.18 Å
Mn ×2 at 0.4985 0.5000 0.9988; neighbours 6 O at 1.94–2.12 Å, 2 Mn at 2.82 Å
Mn ×2 at 0.1421 0.0000 0.5734; neighbours 6 O at 1.82–1.99 Å, 2 Mn at 2.82 Å
Co ×2 at 0.4264 0.0000 0.7121; neighbours 6 O at 1.87–1.99 Å
Co ×2 at 0.0714 0.5000 0.2843; neighbours 6 O at 1.90–1.95 Å
Co ×2 at 0.2243 0.5000 0.8757; neighbours 6 O at 1.75–2.45 Å
Co ×2 at 0.3561 0.5000 0.4244; neighbours 6 O at 1.79–1.99 Å
O ×2 at 0.4956 0.0000 0.7660; neighbours 2 Mn at 1.94 Å, 1 Co at 1.99 Å, 3 Li at 2.10–2.18 Å
O ×2 at 0.1374 0.5000 0.3430; neighbours 1 Co at 1.90 Å, 2 Mn at 1.93 Å, 3 Li at 2.14–2.40 Å
O ×2 at 0.2851 0.5000 0.8834; neighbours 1 Co at 1.75 Å, 5 Li at 1.99–2.08 Å
O ×2 at 0.0723 0.0000 0.0600; neighbours 2 Co at 1.91 Å, 3 Li at 2.09–2.11 Å, 1 Mn at 2.12 Å
O ×2 at 0.2055 0.0000 0.6104; neighbours 1 Mn at 1.82 Å, 2 Co at 2.10 Å, 3 Li at 2.15–2.45 Å
O ×2 at 0.3579 0.0000 0.2081; neighbours 2 Co at 1.89 Å, 4 Li at 1.90–2.08 Å
O ×2 at 0.4253 0.5000 0.4852; neighbours 3 Co at 1.92–1.99 Å, 3 Li at 2.08–2.12 Å
O ×2 at 0.1394 0.5000 0.7896; neighbours 2 Mn at 1.89 Å, 3 Li at 1.97–2.14 Å, 1 Co at 2.45 Å
O ×2 at 0.2938 0.5000 0.3999; neighbours 1 Co at 1.79 Å, 5 Li at 2.00–2.11 Å
O ×2 at 0.4260 0.5000 0.9391; neighbours 2 Co at 1.92 Å, 3 Li at 2.08–2.10 Å, 1 Mn at 2.09 Å
O ×2 at 0.2127 0.0000 0.0978; neighbours 4 Li at 1.93–2.18 Å, 2 Co at 1.96 Å
O ×2 at 0.3614 0.0000 0.6530; neighbours 3 Co at 1.87–1.92 Å, 3 Li at 2.03–2.20 Å
O ×2 at 0.0034 0.5000 0.2330; neighbours 2 Mn at 1.94 Å, 1 Co at 1.95 Å, 3 Li at 2.10–2.29 Å
O ×2 at 0.0730 0.0000 0.5128; neighbours 2 Co at 1.92 Å, 1 Mn at 1.99 Å, 3 Li at 2.14–2.17 Å
Volume 116.4 Å³ per formula unit, formation energy -594 kcal/mol

Mn2TcCo
Space group Fm-3m (No. 225), 16 atoms in the conventional cell
Cell: a = 5.867 Å
Mn ×8 at 0.7500 0.7500 0.7500; neighbours 4 Tc at 2.54 Å, 4 Co at 2.54 Å, 6 Mn at 2.93 Å
Co ×4 at 0.0000 0.0000 0.0000; neighbours 8 Mn at 2.54 Å, 6 Tc at 2.93 Å
Tc ×4 at 0.5000 0.0000 0.0000; neighbours 8 Mn at 2.54 Å, 6 Co at 2.93 Å
Volume 50.5 Å³ per formula unit, formation energy -3 kcal/mol
Same arrangement of atoms: MgRh2Ga, LiPd2Pb, ScPd2Al, Pm2RuAg

Li3V3P8O29
Space group C2/c (No. 15), 172 atoms in the conventional cell
Cell: a = 16.410 Å, b = 9.523 Å, c = 14.374 Å, β = 90.04 °
Li ×8 at 0.0730 0.2586 0.9639; neighbours 3 O at 1.87 Å
Li ×4 at 0.5000 0.5000 0.0000; neighbours 6 O at 2.06–2.28 Å
V ×4 at 0.0000 0.4179 0.7500; neighbours 6 O at 1.78–1.91 Å
V ×8 at 0.7797 0.2471 0.2356; neighbours 6 O at 1.80–1.90 Å
P ×8 at 0.3562 0.4554 0.1757; neighbours 4 O at 1.47–1.59 Å
P ×8 at 0.1029 0.1803 0.6465; neighbours 4 O at 1.45–1.61 Å
P ×8 at 0.1712 0.4602 0.8599; neighbours 4 O at 1.47–1.58 Å
P ×8 at 0.0435 0.2841 0.1633; neighbours 4 O at 1.47–1.60 Å
O ×8 at 0.9039 0.8900 0.4430; neighbours 1 P at 1.45 Å, 1 Li at 2.06 Å
O ×8 at 0.3368 0.3848 0.6713; neighbours 1 P at 1.56 Å, 1 V at 1.82 Å
O ×8 at 0.2747 0.3815 0.1886; neighbours 1 P at 1.52 Å, 1 V at 1.90 Å
O ×8 at 0.2480 0.3906 0.8165; neighbours 1 P at 1.56 Å, 1 V at 1.83 Å
O ×8 at 0.1830 0.2616 0.6674; neighbours 1 P at 1.55 Å, 1 V at 1.87 Å
O ×8 at 0.5925 0.5889 0.9027; neighbours 1 P at 1.47 Å, 2 Li at 1.87–2.23 Å
O ×8 at 0.1343 0.2885 0.1915; neighbours 1 P at 1.54 Å, 1 V at 1.80 Å
O ×8 at 0.1850 0.3821 0.3525; neighbours 1 P at 1.52 Å, 1 V at 1.90 Å
O ×8 at 0.1484 0.4065 0.9522; neighbours 1 P at 1.47 Å, 1 Li at 1.88 Å
O ×8 at 0.1032 0.4189 0.7875; neighbours 1 P at 1.58 Å, 1 V at 1.78 Å
O ×8 at 0.0305 0.2848 0.6621; neighbours 1 P at 1.57 Å, 1 V at 1.86 Å
O ×4 at 0.0000 0.2112 0.2500; neighbours 2 P at 1.60 Å
O ×8 at 0.9706 0.2021 0.4214; neighbours 1 P at 1.47 Å, 2 Li at 1.88–2.28 Å
O ×8 at 0.0141 0.4359 0.1600; neighbours 1 P at 1.52 Å, 1 V at 1.91 Å
O ×8 at 0.4044 0.5674 0.7709; neighbours 2 P at 1.59 Å
Volume 561.6 Å³ per formula unit, formation energy -2333 kcal/mol

K2CdO2
Space group Pbcn (No. 60), 20 atoms in the conventional cell
Cell: a = 9.961 Å, b = 6.154 Å, c = 6.140 Å
K ×8 at 0.8448 0.1024 0.3935; neighbours 4 O at 2.63–2.87 Å
Cd ×4 at 0.0000 0.4635 0.7500; neighbours 4 O at 2.18–2.26 Å
O ×8 at 0.5999 0.1998 0.5200; neighbours 2 Cd at 2.18–2.26 Å, 4 K at 2.63–2.87 Å
Volume 94.1 Å³ per formula unit, formation energy -155 kcal/mol